## Relaxed crystal structures (computed, ±1.2 kcal/mol per atom)

### NdFe6Ga6
Space group Immm (No. 71), 26 atoms in the conventional cell
Cell: a = 5.037 Å, b = 8.559 Å, c = 8.686 Å
Nd ×2 at 0.5000 0.0000 0.5000; neighbours 8 Ga at 2.88–3.01 Å, 12 Fe at 3.26–3.30 Å
Ga ×4 at 0.5000 0.6632 0.5000; neighbours 6 Fe at 2.62–2.64 Å, 3 Ga at 2.79–3.04 Å, 1 Nd at 2.88 Å
Ga ×4 at 0.0000 0.5000 0.6536; neighbours 6 Fe at 2.58–2.62 Å, 3 Ga at 2.67–2.86 Å, 1 Nd at 3.01 Å
Ga ×4 at 0.5000 0.5000 0.1898; neighbours 6 Fe at 2.54–2.65 Å, 4 Ga at 2.86–3.04 Å, 2 Nd at 3.01 Å
Fe ×8 at 0.2500 0.7500 0.7500; neighbours 4 Fe at 2.51 Å, 6 Ga at 2.54–2.62 Å, 2 Nd at 3.30 Å
Fe ×4 at 0.0000 0.2425 0.5000; neighbours 4 Fe at 2.51 Å, 6 Ga at 2.58–2.65 Å, 2 Nd at 3.26 Å
Volume 187.2 Å³ per formula unit, formation energy -92 kcal/mol

### Nd2Fe15Ga2
Space group R-3m (No. 166), 57 atoms in the conventional cell
Cell: a = 8.571 Å, c = 12.599 Å
Nd ×6 at 0.6667 0.3333 0.9869; neighbours 18 Fe at 3.03–3.35 Å, 1 Ga at 3.07 Å, 4 Nd at 3.87–4.96 Å
Ga ×6 at 0.6667 0.3333 0.2307; neighbours 1 Ga at 2.59 Å, 12 Fe at 2.60–2.86 Å, 1 Nd at 3.07 Å
Fe ×9 at 0.1667 0.3333 0.8333; neighbours 8 Fe at 2.47 Å, 2 Ga at 2.60 Å, 2 Nd at 3.35 Å
Fe ×18 at 0.2972 0.0000 0.0000; neighbours 9 Fe at 2.47–3.48 Å, 2 Ga at 2.86 Å, 2 Nd at 3.03 Å
Fe ×18 at 0.4993 0.9987 0.8422; neighbours 8 Fe at 2.47–2.64 Å, 1 Ga at 2.63 Å, 3 Nd at 3.08–3.27 Å
Volume 267.2 Å³ per formula unit, formation energy -5 kcal/mol